## Crystal structures of Mg6NbZn (computed, ±7 meV/atom)

A) Amm2, 161.5 Å³ per formula unit, relative energy 0 meV/atom; a = 4.839 Å, b = 6.196 Å, c = 10.776 Å
   Mg (0.000, 0.741, 0.088): 1 Zn at 2.88 Å, 2 Nb at 2.98 Å, 8 Mg at 2.98–3.21 Å
   Mg (0.000, 0.000, 0.333): 10 Mg at 3.01–3.13 Å, 2 Zn at 3.10 Å
   Mg (0.500, 0.257, 0.418): 8 Mg at 3.01–3.18 Å, 2 Nb at 3.04–3.17 Å, 2 Zn at 3.05 Å
   Mg (0.500, 0.000, 0.167): 10 Mg at 3.01–3.13 Å, 2 Nb at 3.10 Å
   Nb (0.500, 0.500, 0.172): 2 Zn at 2.88 Å, 10 Mg at 2.98–3.17 Å
   Zn (0.000, 0.500, 0.317): 8 Mg at 2.88–3.10 Å, 2 Nb at 2.88 Å

B) Amm2, 160.1 Å³ per formula unit, relative energy 8 meV/atom; a = 4.854 Å, b = 6.041 Å, c = 10.916 Å
   Mg (0.500, 0.251, 0.422): 8 Mg at 3.00–3.07 Å, 2 Zn at 3.06–3.18 Å, 2 Nb at 3.10–3.14 Å
   Mg (0.000, 0.742, 0.084): 8 Mg at 2.92–3.23 Å, 2 Nb at 3.00 Å, 2 Zn at 3.02 Å
   Mg (0.000, 0.000, 0.320): 2 Zn at 2.95 Å, 10 Mg at 3.01–3.23 Å
   Mg (0.000, 0.500, 0.326): 2 Nb at 2.94 Å, 10 Mg at 3.02–3.22 Å
   Nb (0.500, 0.500, 0.174): 10 Mg at 2.94–3.14 Å, 2 Zn at 3.02 Å
   Zn (0.500, 0.000, 0.166): 10 Mg at 2.95–3.18 Å, 2 Nb at 3.02 Å